Relaxed crystal structures (calculated, machine-learned potential, ±0.03 eV/atom)

### LiFeF4
Space group C2/m (No. 12), 24 atoms in the conventional cell
Cell: a = 12.356 Å, b = 3.831 Å, c = 6.616 Å, β = 107.35 °
Li ×4 at 0.4117 0.5000 0.3002
Fe ×4 at 0.3053 0.5000 0.7203
F ×4 at 0.4296 0.5000 0.6168
F ×4 at 0.3740 0.5000 0.0005
F ×4 at 0.2816 0.0000 0.6446
F ×4 at 0.3457 0.0000 0.2848
Volume 74.7 Å³ per formula unit, formation energy -2.720 eV/atom

---

### Li2Fe3F8
Space group P-1 (No. 2), 52 atoms in the conventional cell
Cell: a = 8.888 Å, b = 8.888 Å, c = 9.208 Å, α = 107.48 °, β = 113.10 °, γ = 105.83 °
Li ×2 at 0.7853 0.8156 0.2629
Li ×2 at 0.5758 0.3532 0.5279
Li ×2 at 0.0340 0.4637 0.6981
Li ×2 at 0.7783 0.9627 0.9421
Fe ×2 at 0.5297 0.5722 0.8158
Fe ×2 at 0.6183 0.2221 0.8584
Fe ×2 at 0.1391 0.2469 0.3622
Fe ×2 at 0.0482 0.3112 0.9736
Fe ×2 at 0.3122 0.7865 0.7448
Fe ×2 at 0.2676 0.9273 0.4527
F ×2 at 0.2901 0.5636 0.7777
F ×2 at 0.9684 0.3453 0.3626
F ×2 at 0.9710 0.8521 0.8915
F ×2 at 0.4703 0.3580 0.8581
F ×2 at 0.7320 0.5251 0.7819
F ×2 at 0.3886 0.4188 0.5371
F ×2 at 0.1503 0.1026 0.4862
F ×2 at 0.1155 0.5815 0.9654
F ×2 at 0.6608 0.1035 0.0168
F ×2 at 0.3386 0.0132 0.7207
F ×2 at 0.5209 0.1549 0.5901
F ×2 at 0.7631 0.7926 0.0391
F ×2 at 0.7701 0.3076 0.5209
F ×2 at 0.7813 0.0949 0.7931
F ×2 at 0.9861 0.7464 0.2777
F ×2 at 0.4544 0.2264 0.2616
Volume 142.9 Å³ per formula unit, formation energy -2.624 eV/atom

---

### LiFeF3
Space group Pbca (No. 61), 80 atoms in the conventional cell
Cell: a = 5.545 Å, b = 19.112 Å, c = 8.910 Å
Li ×8 at 0.1799 0.9680 0.3342
Li ×8 at 0.9724 0.7723 0.3335
Fe ×8 at 0.1739 0.8790 0.0341
Fe ×8 at 0.1721 0.8792 0.6563
F ×8 at 0.3559 0.9470 0.1661
F ×8 at 0.3229 0.9311 0.8318
F ×8 at 0.3598 0.9305 0.4909
F ×8 at 0.0047 0.8256 0.8426
F ×8 at 0.4960 0.8237 0.9890
F ×8 at 0.1591 0.8043 0.1853
Volume 59.0 Å³ per formula unit, formation energy -2.706 eV/atom